## Polymorphs of Y2RhPd (calculated, ±3 kJ/mol)

1) P4/mmm, 81.0 Å³ per formula unit, relative energy 1.5 kJ/mol
   Y: 4 Rh at 2.97 Å, 4 Pd at 2.97 Å, 6 Y at 3.41–3.45 Å
   Pd: 8 Y at 2.97 Å, 2 Pd at 3.41 Å, 4 Rh at 3.45 Å
   Rh: 8 Y at 2.97 Å, 2 Rh at 3.41 Å, 4 Pd at 3.45 Å
2) Fm-3m, 81.0 Å³ per formula unit, relative energy 0.0 kJ/mol
   Y: 4 Rh at 2.97 Å, 4 Pd at 2.97 Å, 6 Y at 3.43 Å
   Pd: 8 Y at 2.97 Å, 6 Rh at 3.43 Å
   Rh: 8 Y at 2.97 Å, 6 Pd at 3.43 Å


## Crystal structure (±0.05 eV/atom)

LiPr2Rh
Space group Fm-3m (No. 225), 16 atoms in the conventional cell
Cell: a = 7.143 Å
Li ×4 at 0.0000 0.0000 0.0000; neighbours 8 Pr at 3.09 Å
Pr ×8 at 0.2500 0.2500 0.7500; neighbours 4 Rh at 3.09 Å, 4 Li at 3.09 Å, 18 Pr at 3.57–5.05 Å
Rh ×4 at 0.5000 0.0000 0.0000; neighbours 8 Pr at 3.09 Å
Volume 91.1 Å³ per formula unit, formation energy -0.322 eV/atom


## Crystal structure (±0.03 eV/atom)

### Pr2MnRhO6
Space group P-1 (No. 2), 20 atoms in the conventional cell
Cell: a = 5.471 Å, b = 5.732 Å, c = 7.584 Å, α = 89.69 °, β = 88.97 °, γ = 87.11 °
Pr ×2; neighbours 9 O at 2.34–3.22 Å
Pr ×2; neighbours 9 O at 2.35–3.22 Å
Mn ×1; neighbours 6 O at 1.91–2.15 Å
Mn ×1; neighbours 6 O at 1.92–2.15 Å
Rh ×1; neighbours 6 O at 2.03–2.06 Å
Rh ×1; neighbours 6 O at 2.03–2.05 Å
O ×2; neighbours 1 Mn at 1.97 Å, 1 Rh at 2.05 Å, 3 Pr at 2.37–2.73 Å
O ×2; neighbours 1 Rh at 2.05 Å, 1 Mn at 2.15 Å, 3 Pr at 2.34–2.65 Å
O ×2; neighbours 1 Mn at 1.96 Å, 1 Rh at 2.06 Å, 3 Pr at 2.39–2.66 Å
O ×2; neighbours 1 Rh at 2.05 Å, 1 Mn at 2.15 Å, 3 Pr at 2.36–2.61 Å
O ×2; neighbours 1 Mn at 1.92 Å, 1 Rh at 2.03 Å, 3 Pr at 2.35–3.22 Å
O ×2; neighbours 1 Mn at 1.91 Å, 1 Rh at 2.03 Å, 3 Pr at 2.36–3.22 Å
Volume 118.8 Å³ per formula unit, formation energy -2.692 eV/atom


## Crystal structures (±1.2 kcal/mol per atom)

### PrRh3B2
Space group P6/mmm (No. 191), 6 atoms in the conventional cell
Cell: a = 5.438 Å, c = 3.103 Å
Pr ×1 at 0.0000 0.0000 0.0000; neighbours 2 Pr at 3.10 Å, 12 Rh at 3.13 Å, 6 B at 3.14 Å
B ×2 at 0.3333 0.6667 0.0000; neighbours 6 Rh at 2.21 Å, 3 Pr at 3.14 Å
Rh ×3 at 0.5000 0.0000 0.5000; neighbours 4 B at 2.21 Å, 6 Rh at 2.72–3.10 Å, 4 Pr at 3.13 Å
Volume 79.5 Å³ per formula unit, formation energy -96 kcal/mol

### CaCd3O4
Space group Cmmm (No. 65), 16 atoms in the conventional cell
Cell: a = 6.611 Å, b = 9.378 Å, c = 3.337 Å
Ca ×2 at 0.5000 0.0000 0.5000; neighbours 6 O at 2.35 Å
Cd ×4 at 0.7500 0.2500 0.0000; neighbours 6 O at 2.34 Å
Cd ×2 at 0.0000 0.0000 0.5000; neighbours 6 O at 2.34 Å
O ×4 at 0.5000 0.2509 0.5000; neighbours 5 Cd at 2.34 Å, 1 Ca at 2.35 Å
O ×4 at 0.2505 0.0000 0.0000; neighbours 4 Cd at 2.34 Å, 2 Ca at 2.35 Å
Volume 103.4 Å³ per formula unit, formation energy -338 kcal/mol

### Li9Co7O16
Space group P2/m (No. 10), 32 atoms in the conventional cell
Cell: a = 5.677 Å, b = 2.801 Å, c = 15.882 Å, β = 90.79 °
Li ×2 at 0.5009 0.5000 0.7508; neighbours 6 O at 1.96–2.09 Å
Li ×1 at 0.0000 0.5000 0.5000; neighbours 6 O at 2.07 Å
Li ×2 at 0.2500 0.0000 0.6255; neighbours 6 O at 2.07 Å
Li ×2 at 0.2603 0.0000 0.1175; neighbours 6 O at 2.03–2.19 Å
Li ×1 at 0.0000 0.5000 0.0000; neighbours 6 O at 1.99–2.08 Å
Li ×1 at 0.5000 0.5000 0.0000; neighbours 6 O at 2.01 Å
Co ×2 at 0.2529 0.0000 0.8781; neighbours 6 O at 1.77–1.95 Å
Co ×2 at 0.7503 0.0000 0.6251; neighbours 6 O at 1.90 Å
Co ×1 at 0.5000 0.5000 0.5000; neighbours 6 O at 1.91 Å
Co ×2 at 0.0004 0.5000 0.2496; neighbours 6 O at 1.90–1.92 Å
O ×2 at 0.4740 0.5000 0.8738; neighbours 2 Co at 1.88 Å, 4 Li at 1.96–2.06 Å
O ×2 at 0.9792 0.5000 0.6299; neighbours 3 Co at 1.91 Å, 3 Li at 2.07 Å
O ×2 at 0.4790 0.5000 0.3798; neighbours 3 Co at 1.91 Å, 3 Li at 2.08 Å
O ×2 at 0.2273 0.0000 0.7554; neighbours 3 Co at 1.91–1.95 Å, 3 Li at 2.07–2.09 Å
O ×2 at 0.7291 0.0000 0.5047; neighbours 3 Co at 1.91 Å, 3 Li at 2.07 Å
O ×2 at 0.2286 0.0000 0.2551; neighbours 3 Co at 1.90 Å, 3 Li at 2.08–2.19 Å
O ×2 at 0.9786 0.5000 0.1304; neighbours 3 Co at 1.90–1.92 Å, 3 Li at 2.08–2.14 Å
O ×2 at 0.7526 0.0000 0.0102; neighbours 1 Co at 1.77 Å, 5 Li at 1.99–2.03 Å
Volume 252.5 Å³ per formula unit, formation energy -1280 kcal/mol

### KTi4Cl11
Space group P2_1/c (No. 14), 64 atoms in the conventional cell
Cell: a = 6.851 Å, b = 16.972 Å, c = 12.446 Å, β = 90.42 °
K ×4 at 0.2544 0.2411 0.4968; neighbours 12 Cl at 3.39–3.67 Å
Ti ×4 at 0.2348 0.6477 0.3197; neighbours 6 Cl at 2.34–2.60 Å, 1 Ti at 2.78 Å
Ti ×4 at 0.0306 0.5133 0.2574; neighbours 6 Cl at 2.36–2.61 Å, 1 Ti at 2.78 Å
Ti ×4 at 0.4705 0.9902 0.7536; neighbours 6 Cl at 2.39–2.58 Å
Ti ×4 at 0.2441 0.8375 0.3255; neighbours 6 Cl at 2.37–2.45 Å
Cl ×4 at 0.2502 0.5867 0.1450; neighbours 3 Ti at 2.40 Å
Cl ×4 at 0.2494 0.4199 0.3369; neighbours 2 Ti at 2.39 Å, 1 K at 3.63 Å
Cl ×4 at 0.0075 0.0843 0.0811; neighbours 2 Ti at 2.34–2.36 Å, 1 K at 3.57 Å
Cl ×4 at 0.5010 0.4122 0.5875; neighbours 2 Ti at 2.37–2.39 Å, 1 K at 3.54 Å
Cl ×4 at 0.2411 0.7484 0.4766; neighbours 2 Ti at 2.41–2.60 Å, 2 K at 3.42–3.47 Å
Cl ×4 at 0.0014 0.7477 0.2473; neighbours 2 Ti at 2.45–2.50 Å, 2 K at 3.50–3.65 Å
Cl ×4 at 0.4781 0.7505 0.7468; neighbours 2 Ti at 2.41–2.57 Å, 2 K at 3.56–3.67 Å
Cl ×4 at 0.2507 0.0819 0.3279; neighbours 2 Ti at 2.48 Å, 1 K at 3.42 Å
Cl ×4 at 0.2499 0.9252 0.1688; neighbours 3 Ti at 2.45–2.61 Å
Cl ×4 at 0.0019 0.4176 0.0985; neighbours 2 Ti at 2.37–2.57 Å, 1 K at 3.45 Å
Cl ×4 at 0.4971 0.0838 0.5987; neighbours 2 Ti at 2.41–2.51 Å, 1 K at 3.39 Å
Volume 361.8 Å³ per formula unit, formation energy -707 kcal/mol

### Cs2O
Space group Pnma (No. 62), 12 atoms in the conventional cell
Cell: a = 7.064 Å, b = 5.190 Å, c = 9.413 Å
Cs ×4 at 0.0082 0.2500 0.6435; neighbours 5 O at 2.72–4.04 Å
Cs ×4 at 0.1140 0.2500 0.1055; neighbours 4 O at 2.79–3.43 Å
O ×4 at 0.2801 0.7500 0.9017; neighbours 9 Cs at 2.72–4.04 Å
Volume 86.3 Å³ per formula unit, formation energy -79 kcal/mol

### LiHg
Space group Pm-3m (No. 221), 2 atoms in the conventional cell
Cell: a = 3.248 Å
Li ×1 at 0.0000 0.0000 0.0000; neighbours 8 Hg at 2.81 Å
Hg ×1 at 0.5000 0.5000 0.5000; neighbours 8 Li at 2.81 Å, 6 Hg at 3.25 Å
Volume 34.3 Å³ per formula unit, formation energy -19 kcal/mol

### Zn4Fe5P6O28
Space group P-1 (No. 2), 43 atoms in the conventional cell
Cell: a = 6.264 Å, b = 8.717 Å, c = 9.988 Å, α = 71.80 °, β = 78.43 °, γ = 73.91 °
Zn ×2 at 0.0231 0.4915 0.2047; neighbours 5 O at 1.95–2.18 Å
Zn ×2 at 0.0210 0.8543 0.2230; neighbours 4 O at 1.86–2.02 Å
Fe ×2 at 0.4752 0.2315 0.1681; neighbours 6 O at 1.88–2.21 Å
Fe ×2 at 0.2845 0.6304 0.5185; neighbours 6 O at 1.62–2.19 Å
Fe ×1 at 0.5000 0.0000 0.0000; neighbours 6 O at 1.73–2.17 Å
P ×2 at 0.0153 0.2127 0.0668; neighbours 4 O at 1.50–1.54 Å
P ×2 at 0.4725 0.6092 0.1960; neighbours 4 O at 1.53–1.56 Å
P ×2 at 0.2490 0.2782 0.4743; neighbours 4 O at 1.49–1.58 Å
O ×2 at 0.3789 0.1854 0.3674; neighbours 1 P at 1.51 Å, 1 Fe at 1.91 Å
O ×2 at 0.7862 0.2287 0.1489; neighbours 1 P at 1.50 Å, 1 Fe at 1.91 Å
O ×2 at 0.1420 0.3092 0.1162; neighbours 1 P at 1.54 Å, 1 Zn at 1.95 Å, 1 Fe at 2.13 Å
O ×2 at 0.3804 0.4837 0.1590; neighbours 1 P at 1.53 Å, 1 Fe at 2.09 Å, 1 Zn at 2.18 Å
O ×2 at 0.4979 0.2484 0.9401; neighbours 1 P at 1.55 Å, 2 Fe at 2.05–2.21 Å
O ×2 at 0.0301 0.3985 0.4139; neighbours 1 P at 1.58 Å, 1 Zn at 2.00 Å, 1 Fe at 2.01 Å
O ×2 at 0.9879 0.7241 0.0953; neighbours 1 P at 1.54 Å, 2 Zn at 1.95–2.02 Å
O ×2 at 0.3109 0.4793 0.7380; neighbours 1 P at 1.53 Å, 1 Zn at 2.02 Å, 1 Fe at 2.19 Å
O ×2 at 0.2948 0.6908 0.3017; neighbours 1 P at 1.56 Å, 1 Zn at 2.02 Å, 1 Fe at 2.05 Å
O ×2 at 0.1509 0.0311 0.0917; neighbours 1 P at 1.54 Å, 1 Zn at 1.94 Å, 1 Fe at 2.17 Å
O ×2 at 0.8102 0.8354 0.3844; neighbours 1 P at 1.49 Å, 1 Zn at 1.86 Å
O ×2 at 0.3879 0.3957 0.4895; neighbours 1 P at 1.57 Å, 2 Fe at 1.99–2.06 Å
O ×2 at 0.5481 0.0092 0.1618; neighbours 2 Fe at 1.73–1.88 Å
O ×2 at 0.2157 0.8202 0.5290; neighbours 1 Fe at 1.62 Å
Volume 493.9 Å³ per formula unit, formation energy -2014 kcal/mol

### SrAlSi5N7O2
Space group Pc (No. 7), 32 atoms in the conventional cell
Cell: a = 6.524 Å, b = 7.078 Å, c = 9.614 Å, β = 123.53 °
Sr ×2 at 0.0899 0.7942 0.9471; neighbours 2 O at 2.24–2.99 Å, 6 N at 2.46–3.23 Å, 2 Si at 2.72–2.88 Å
Al ×2 at 0.5364 0.0133 0.3108; neighbours 3 N at 1.86–1.99 Å, 1 O at 2.20 Å
Si ×2 at 0.6652 0.3580 0.4672; neighbours 1 O at 1.75 Å, 2 N at 1.76–1.80 Å, 1 Si at 2.46 Å
Si ×2 at 0.9658 0.9630 0.6303; neighbours 2 O at 1.68 Å, 2 N at 1.73–1.75 Å, 1 Sr at 2.88 Å
Si ×2 at 0.0209 0.4323 0.0703; neighbours 1 O at 1.72 Å, 2 N at 1.79–2.06 Å, 2 Si at 2.39–2.46 Å
Si ×2 at 0.5359 0.2997 0.7215; neighbours 3 N at 1.70–1.83 Å, 1 Sr at 2.72 Å
Si ×2 at 0.3661 0.6427 0.5563; neighbours 3 N at 1.76–1.83 Å, 1 Si at 2.39 Å
N ×2 at 0.8763 0.9115 0.4288; neighbours 1 N at 1.48 Å, 1 Si at 1.73 Å, 1 Al at 1.99 Å, 1 Sr at 2.46 Å
N ×2 at 0.8323 0.2926 0.8877; neighbours 1 N at 1.48 Å, 2 Si at 1.70–1.79 Å
N ×2 at 0.5598 0.7360 0.7643; neighbours 2 Si at 1.80 Å, 1 Al at 1.86 Å, 1 Sr at 2.92 Å
N ×2 at 0.4936 0.5728 0.0488; neighbours 3 Si at 1.76–1.77 Å, 1 Sr at 2.74 Å
N ×2 at 0.3150 0.2440 0.8683; neighbours 2 N at 1.50–1.51 Å, 1 Si at 1.83 Å
N ×2 at 0.2386 0.0462 0.8060; neighbours 1 N at 1.50 Å, 1 Si at 1.75 Å, 1 Al at 1.96 Å, 2 Sr at 2.72–3.23 Å
N ×2 at 0.2897 0.6142 0.2419; neighbours 1 N at 1.51 Å, 2 Si at 1.83–2.06 Å, 1 Sr at 2.70 Å
O ×2 at 0.7545 0.1361 0.5628; neighbours 2 Si at 1.68–1.75 Å, 1 Al at 2.20 Å, 1 Sr at 2.99 Å
O ×2 at 0.9910 0.2647 0.1878; neighbours 2 Si at 1.68–1.72 Å, 1 Sr at 2.24 Å
Volume 185.0 Å³ per formula unit, formation energy -231 kcal/mol


## Polymorphs of Rb3Rh (±7 meV/atom)

A) I4/mmm, 145.4 Å³ per formula unit, energy above the lowest 0 meV/atom
   Rb: 4 Rh at 3.61 Å, 10 Rb at 3.61–4.22 Å
   Rb: 8 Rb at 3.61 Å, 6 Rh at 4.15–4.22 Å
   Rh: 14 Rb at 3.61–4.22 Å
B) Fm-3m, 145.2 Å³ per formula unit, energy above the lowest 0 meV/atom
   Rb: 10 Rb at 3.61–4.17 Å, 4 Rh at 3.61 Å
   Rb: 8 Rb at 3.61 Å, 6 Rh at 4.17 Å
   Rh: 14 Rb at 3.61–4.17 Å


## Lowest-energy products of mixtures of solids, 0 K

Rh2S3 + MnS: no products of lower energy found
CeN + NH3: no products of lower energy found
3 V2O5 + 10 Pm = 6 V + 5 Pm2O3   −1067 ± 14 kcal/mol
ThF4 + WF6: no products of lower energy found


Rh2S3 + As2S3 ⟶ 4 S + 2 RhAsS   -15 ± 8 kcal/mol
LaBr3 + Ru: no products of lower energy found
OsS2 + 2 Pb ⟶ Os + 2 PbS   -12 ± 4 kcal/mol
ScF3 + PF5: no products of lower energy found


3 Rh2S3 + 9 Pb = 5 PbS + 2 Pb2Rh3S2
Formation energies (kcal/mol): Rh2S3 -67.1; Pb 0.0; PbS -22.8; Pb2Rh3S2 -67.5.
ΔE = 5×(-22.8) + 2×(-67.5) − 3×(-67.1) − 9×(0.0) ≈ -48 ± 19 kcal/mol

PI3 + HfI4: no products of lower energy found

4 TlF3 + 3 Mn = TlF + TlMnF3 + 2 TlMnF4
Formation energies (kcal/mol): TlF3 -175.5; Mn 0.0; TlF -77.9; TlMnF3 -290.5; TlMnF4 -342.6.
ΔE = 1×(-77.9) + 1×(-290.5) + 2×(-342.6) − 4×(-175.5) − 3×(0.0) ≈ -352 ± 9 kcal/mol

CaBr2 + MnBr2: no products of lower energy found

P3N5 + YN: no products of lower energy found

Tl2S + ReS2: no products of lower energy found


## RhXS (P2_13), X = P, As and Sb (±0.03 eV per atom)

| compound | a (Å) | formation energy from the elements (eV per formula unit) |
| --- | --- | --- |
| RhPS | 5.620 | -2.50 |
| RhAsS | 5.759 | -2.23 |
| RhSbS | 6.009 | -2.08 |


## Lowest-energy products of mixtures of solids, 0 K

Rh2S3 + Ac2S3: no products of lower energy found
Li3N + Tm -> 3 Li + TmN   -51 ± 10 kcal/mol
Ce2O3 + Cu: no products of lower energy found